Crystal structures (calculated, ±0.05 eV/atom)

K3Dy
Space group Fm-3m (No. 225), 16 atoms in the conventional cell
Cell: a = 10.074 Å
K ×8 at 0.2500 0.2500 0.2500; neighbours 10 K at 4.36–5.04 Å, 4 Dy at 4.36 Å
K ×4 at 0.5000 0.0000 0.0000; neighbours 8 K at 4.36 Å
Dy ×4 at 0.0000 0.0000 0.0000; neighbours 8 K at 4.36 Å
Volume 255.6 Å³ per formula unit, formation energy 0.491 eV/atom

KLaDyNbO6
Space group F-43m (No. 216), 40 atoms in the conventional cell
Cell: a = 8.299 Å
K ×4 at 0.5000 0.5000 0.5000; neighbours 12 O at 2.94 Å
La ×4 at 0.5000 0.5000 0.0000; neighbours 12 O at 2.94 Å
Dy ×4 at 0.2500 0.7500 0.7500; neighbours 6 O at 2.18 Å
Nb ×4 at 0.7500 0.7500 0.7500; neighbours 6 O at 1.96 Å
O ×24 at 0.0132 0.2500 0.7500; neighbours 1 Nb at 1.96 Å, 1 Dy at 2.18 Å, 2 K at 2.94 Å, 2 La at 2.94 Å
Volume 142.9 Å³ per formula unit, formation energy -3.158 eV/atom

Crystal structures (±0.03 eV per atom)

KLaDySbO6
Space group F-43m (No. 216), 40 atoms in the conventional cell
Cell: a = 8.261 Å
K ×4; neighbours 12 O at 2.92 Å
La ×4; neighbours 12 O at 2.92 Å
Dy ×4; neighbours 6 O at 2.18 Å
Sb ×4; neighbours 6 O at 1.95 Å
O ×24; neighbours 1 Sb at 1.95 Å, 1 Dy at 2.18 Å, 2 K at 2.92 Å, 2 La at 2.92 Å
Volume 141.0 Å³ per formula unit, formation energy -27.87 eV per formula unit
Same arrangement of atoms: BaLaCrMoO6, KEuBiWO6, KLaAlBiO6, CaInZrNbO6

KDyMo2O8
Space group C2/c (No. 15), 48 atoms in the conventional cell
Cell: a = 10.566 Å, b = 10.218 Å, c = 7.677 Å, β = 131.10 °
K ×4; neighbours 12 O at 2.73–3.21 Å
Dy ×4; neighbours 8 O at 2.25–2.59 Å
Mo ×8; neighbours 6 O at 1.74–2.47 Å
O ×8; neighbours 2 Mo at 1.74–2.47 Å, 2 K at 2.73 Å
O ×8; neighbours 1 Mo at 1.82 Å, 2 Dy at 2.36–2.59 Å, 1 K at 3.18 Å
O ×8; neighbours 2 Mo at 1.95–2.10 Å, 1 Dy at 2.25 Å, 1 K at 3.08 Å
O ×8; neighbours 1 Mo at 1.77 Å, 1 Dy at 2.30 Å, 2 K at 2.98–3.21 Å
Volume 156.2 Å³ per formula unit, formation energy -30.81 eV per formula unit

KPrDyNbO6
Space group P1 (No. 1), 10 atoms in the conventional cell
Cell: a = 5.761 Å, b = 5.763 Å, c = 5.768 Å, α = 119.32 °, β = 118.70 °, γ = 90.46 °
K ×1; neighbours 12 O at 2.59–3.30 Å
Pr ×1; neighbours 8 O at 2.37–3.36 Å
Dy ×1; neighbours 6 O at 2.20–2.30 Å
Nb ×1; neighbours 6 O at 1.94–2.04 Å
O ×1; neighbours 1 Nb at 1.94 Å, 1 Dy at 2.25 Å, 1 Pr at 2.49 Å, 2 K at 2.59–3.30 Å
O ×1; neighbours 1 Nb at 2.03 Å, 1 Dy at 2.26 Å, 1 Pr at 2.37 Å, 2 K at 3.02 Å
O ×1; neighbours 1 Nb at 2.01 Å, 1 Dy at 2.23 Å, 2 Pr at 2.41–3.36 Å, 2 K at 2.83–2.97 Å
O ×1; neighbours 1 Nb at 2.01 Å, 1 Dy at 2.24 Å, 2 Pr at 2.42–3.35 Å, 2 K at 2.76–3.06 Å
O ×1; neighbours 1 Nb at 1.94 Å, 1 Dy at 2.30 Å, 1 Pr at 2.48 Å, 2 K at 2.76–3.10 Å
O ×1; neighbours 1 Nb at 2.04 Å, 1 Dy at 2.20 Å, 1 Pr at 2.39 Å, 2 K at 2.71–3.27 Å
Volume 138.9 Å³ per formula unit, formation energy -32.59 eV per formula unit

KDyO3
Space group Pm-3m (No. 221), 5 atoms in the conventional cell
Cell: a = 4.264 Å
K ×1; neighbours 12 O at 3.02 Å
Dy ×1; neighbours 6 O at 2.13 Å
O ×3; neighbours 2 Dy at 2.13 Å, 4 K at 3.02 Å
Volume 77.6 Å³ per formula unit, formation energy -10.49 eV per formula unit
Same arrangement of atoms: CaIrO3, RbReO3, LiCaO3, EuCrO3